Relaxed crystal structures (calculated, ±1.2 kcal/mol per atom)

### RuPdAl2
Space group Fm-3m (No. 225), 16 atoms in the conventional cell
Cell: a = 5.986 Å
Al ×8 at 0.7500 0.2500 0.7500
Pd ×4 at 0.0000 0.0000 0.0000
Ru ×4 at 0.0000 0.0000 0.5000
Volume 53.6 Å³ per formula unit, formation energy −76 kcal/mol
Same arrangement of atoms: CaScRh2, ScNbOs2, Sc2PtAg, Ti2OsCo

---

### BaTi6O12
Space group I4 (No. 79), 76 atoms in the conventional cell
Cell: a = 10.103 Å, c = 8.875 Å
Ba ×2 at 0.0000 0.0000 0.2192
Ba ×2 at 0.5000 0.5000 0.2775
Ti ×8 at 0.6656 0.1484 0.1655
Ti ×8 at 0.1671 0.6527 0.9970
Ti ×8 at 0.8343 0.3498 0.3390
O ×8 at 0.3480 0.3059 0.4944
O ×8 at 0.5379 0.1720 0.3369
O ×8 at 0.0427 0.6700 0.1681
O ×8 at 0.2968 0.6573 0.1656
O ×8 at 0.3020 0.6555 0.8400
O ×8 at 0.3377 0.0361 0.4948
Volume 226.5 Å³ per formula unit, formation energy −1447 kcal/mol

---

### TlInSiS4
Space group Pnma (No. 62), 56 atoms in the conventional cell
Cell: a = 16.569 Å, b = 7.473 Å, c = 11.785 Å
Tl ×4 at 0.5620 0.2500 0.8691
Tl ×4 at 0.6697 0.2500 0.5334
In ×8 at 0.3470 0.9926 0.7772
Si ×4 at 0.5156 0.7500 0.6821
Si ×4 at 0.1676 0.7500 0.7085
S ×4 at 0.8405 0.7500 0.5887
S ×4 at 0.3640 0.2500 0.3858
S ×8 at 0.2255 0.5138 0.6525
S ×4 at 0.5472 0.7500 0.8597
S ×8 at 0.4563 0.9879 0.6344
S ×4 at 0.1443 0.7500 0.3988
Volume 182.4 Å³ per formula unit, formation energy −115 kcal/mol

---

### CsMg6Sn
Space group Amm2 (No. 38), 16 atoms in the conventional cell
Cell: a = 5.231 Å, b = 7.676 Å, c = 11.101 Å
Cs ×2 at 0.0000 0.5000 0.8920
Mg ×4 at 0.0000 0.2001 0.1118
Mg ×4 at 0.5000 0.1972 0.8986
Mg ×2 at 0.5000 0.5000 0.1344
Mg ×2 at 0.5000 0.5000 0.6569
Sn ×2 at 0.0000 0.5000 0.2974
Volume 222.9 Å³ per formula unit, formation energy 32 kcal/mol

---

### Sr8MgMn6O20
Space group C2 (No. 5), 70 atoms in the conventional cell
Cell: a = 5.491 Å, b = 12.286 Å, c = 13.685 Å, β = 92.68 °
Sr ×4 at 0.7944 0.9827 0.7935
Sr ×4 at 0.2615 0.9704 0.6129
Sr ×4 at 0.2410 0.7592 0.4015
Sr ×4 at 0.7198 0.1823 0.1453
Mg ×2 at 0.0000 0.9449 0.0000
Mn ×4 at 0.2385 0.1061 0.4073
Mn ×4 at 0.6437 0.8522 0.0950
Mn ×4 at 0.7482 0.7381 0.2631
O ×2 at 0.5000 0.1127 0.5000
O ×4 at 0.2764 0.8495 0.0409
O ×2 at 0.0000 0.1121 0.5000
O ×4 at 0.0108 0.8195 0.2484
O ×4 at 0.4591 0.1169 0.3038
O ×4 at 0.9965 0.1259 0.3025
O ×4 at 0.5342 0.8497 0.2267
O ×4 at 0.2386 0.9578 0.4065
O ×4 at 0.8040 0.9918 0.1053
O ×4 at 0.7809 0.1951 0.8704
O ×4 at 0.2592 0.7688 0.5970
Volume 461.2 Å³ per formula unit, formation energy −2122 kcal/mol

---

### CaCr2O4
Space group P3m1 (No. 156), 42 atoms in the conventional cell
Cell: a = 6.081 Å, c = 15.308 Å
Ca ×1 at 0.6667 0.3333 0.9573
Ca ×1 at 0.3333 0.6667 0.6233
Ca ×1 at 0.0000 0.0000 0.6618
Ca ×1 at 0.0000 0.0000 0.2889
Ca ×1 at 0.3333 0.6667 0.0038
Ca ×1 at 0.3333 0.6667 0.3787
Cr ×3 at 0.6591 0.8296 0.8346
Cr ×3 at 0.3330 0.1665 0.4960
Cr ×1 at 0.6667 0.3333 0.3356
Cr ×1 at 0.6667 0.3333 0.7168
Cr ×3 at 0.9908 0.4954 0.1716
Cr ×1 at 0.0000 0.0000 0.0507
O ×3 at 0.0370 0.5185 0.9011
O ×1 at 0.3333 0.6667 0.7685
O ×3 at 0.6953 0.8477 0.5602
O ×3 at 0.8348 0.6696 0.7613
O ×1 at 0.0000 0.0000 0.4300
O ×1 at 0.0000 0.0000 0.9085
O ×3 at 0.3877 0.1939 0.2451
O ×3 at 0.5277 0.0553 0.4198
O ×1 at 0.6667 0.3333 0.1045
O ×1 at 0.6667 0.3333 0.5750
O ×3 at 0.1646 0.3291 0.1001
O ×1 at 0.3333 0.6667 0.2304
Volume 81.7 Å³ per formula unit, formation energy −408 kcal/mol